# Reaction energies between solids at 0 K (computed)

WO3 + Fe2O3 → Fe2WO6   3 ± 3 kcal/mol
GdCl3 + 2 NaCl → Na2GdCl5   3 ± 1.3 kcal/mol
3 SrO + 2 HfO2 → Sr3Hf2O7   -37 ± 5 kcal/mol
K2O + 8 TiO2 → K2Ti8O17   -77 ± 10 kcal/mol
Sb2O3 + 3 Li2O → 2 Li3SbO3   -32 ± 5 kcal/mol
Sb2O5 + 2 HgO → Hg2Sb2O7   -38 ± 4 kcal/mol
2 PbO + PtO2 → Pb2PtO4   -8 ± 3 kcal/mol
2 MoO3 + Ta2O5 → Ta2Mo2O11   7 ± 6 kcal/mol

* * *

Ca3N2 + 2 GaN ⟶ Ca3Ga2N4   -22 ± 7 kcal/mol
AuCl3 + TlCl ⟶ TlAuCl4   -13 ± 1 kcal/mol
3 P2O5 + Y2O3 ⟶ 2 YP3O9   -168 ± 10 kcal/mol
5 B2O3 + Y2O3 ⟶ 2 YB5O9   -46 ± 11 kcal/mol
3 SrO + 2 IrO2 ⟶ Sr3Ir2O7   -19 ± 5 kcal/mol
RbCl + SrCl2 ⟶ RbSrCl3   1 ± 0.8 kcal/mol
BaSe + Pr2Se3 ⟶ BaPr2Se4   0 ± 5 kcal/mol
Re2O7 + 3 La2O3 ⟶ 2 La3ReO8   -104 ± 9 kcal/mol
3 V2O5 + 5 Rb2O ⟶ 2 Rb5V3O10   -497 ± 14 kcal/mol
3 MoO2 + 2 ZnO ⟶ Zn2Mo3O8   8 ± 5 kcal/mol

* * *

As2O5 + Au2O3 ⟶ 2 AuAsO4   −42 ± 19 kJ/mol
4 GeO2 + PbO ⟶ PbGe4O9   17 ± 20 kJ/mol
Rb2O + 4 H2O ⟶ Rb2H8O5   −237 ± 50 kJ/mol
4 GeO2 + K2O ⟶ K2Ge4O9   −349 ± 20 kJ/mol
2 CrO3 + 3 SO2 ⟶ Cr2S3O12   −741 ± 40 kJ/mol
FeSe + 3 CdSe ⟶ Cd3FeSe4   13 ± 20 kJ/mol

* * *

ZnI2 + 2 TlI = Tl2ZnI4   -0.07 ± 0.05 eV
5 SrF2 + 3 AlF3 = Sr5Al3F19   -0.18 ± 0.2 eV
3 Ga2Se3 + 2 Cr2Se3 = Cr4Ga6Se15   1.22 ± 0.8 eV
3 CsI + 2 CrI3 = Cs3Cr2I9   -0.42 ± 0.1 eV
3 ZrO2 + 2 Lu2O3 = Lu4Zr3O12   -0.41 ± 0.3 eV
LiF + LuF3 = LiLuF4   -0.29 ± 0.04 eV

* * *

Tl2Te + Lu2Te3 → 2 LuTlTe2   -44 ± 20 kJ/mol
KF + CeF3 → KCeF4   -27 ± 4 kJ/mol
CuO + Dy2O3 → CuDy2O4   -10 ± 11 kJ/mol
MnS + 2 Lu2S3 → Lu4MnS7   11 ± 30 kJ/mol
3 B2O3 + La2O3 → 2 LaB3O6   -328 ± 30 kJ/mol
ZrF4 + LuF3 → LuZrF7   0 ± 6 kJ/mol
3 B2O3 + Eu2O3 → 2 EuB3O6   -203 ± 30 kJ/mol
5 Fe2O3 + 3 Ho2O3 → 2 Ho3Fe5O12   -135 ± 60 kJ/mol

* * *

5 PbF2 + 3 GaF3 -> Pb5Ga3F19   −0.86 ± 0.2 eV
2 AuF3 + NiF2 -> NiAu2F8   −0.44 ± 0.08 eV
Ta3N5 + 2 Ca3N2 -> 3 Ca2TaN3   −4.96 ± 0.6 eV
ZrF4 + NdF3 -> NdZrF7   0.28 ± 0.07 eV
Rb2Se + Ce2Se3 -> 2 RbCeSe2   −1.24 ± 0.2 eV
Nb2O5 + 3 Sm2O3 -> 2 Sm3NbO7   −2.73 ± 0.4 eV
MnBr2 + 3 RbBr -> Rb3MnBr5   −0.07 ± 0.07 eV
5 Sb2O3 + 3 Pr2O3 -> 2 Pr3Sb5O12   −4.14 ± 0.7 eV